Crystal structures (computed, from a machine-learned potential, ±0.7 kcal/mol per atom)

### Ba2Mn2Se2OF2
Space group I4/mmm (No. 139), 18 atoms in the conventional cell
Cell: a = 4.257 Å, c = 19.444 Å
Ba ×4 at 0.0000 0.0000 0.3285
Mn ×4 at 0.0000 0.5000 0.5000
Se ×4 at 0.5000 0.5000 0.4058
O ×2 at 0.0000 0.0000 0.5000
F ×4 at 0.5000 0.0000 0.2500
Volume 176.2 Å³ per formula unit, formation energy -544 kcal/mol
Same arrangement of atoms: Sr2Fe2S2OF2, Ba2Fe2Se2OF2, Sr2Fe2Se2OF2, Ba2Fe2S2OF2

### Ba2MnP2F
Space group Immm (No. 71), 12 atoms in the conventional cell
Cell: a = 3.877 Å, b = 6.562 Å, c = 11.728 Å
Ba ×4 at 0.0000 0.5000 0.6604
Mn ×2 at 0.5000 0.0000 0.5000
P ×4 at 0.0000 0.0000 0.6321
F ×2 at 0.5000 0.5000 0.5000
Volume 149.2 Å³ per formula unit, formation energy -223 kcal/mol

Crystal structures (±0.03 eV/atom)

### BaMnSbF
Space group P4/nmm (No. 129), 8 atoms in the conventional cell, origin choice 2
Cell: a = 4.465 Å, c = 9.788 Å
Ba ×2 at 0.7500 0.7500 0.6456; neighbours 4 F at 2.65 Å, 4 Sb at 3.64 Å, 4 Mn at 4.13 Å
Mn ×2 at 0.2500 0.7500 0.0000; neighbours 4 Sb at 2.78 Å, 4 Mn at 3.16 Å, 4 Ba at 4.13 Å
Sb ×2 at 0.7500 0.7500 0.1699; neighbours 4 Mn at 2.78 Å, 4 Ba at 3.64 Å
F ×2 at 0.2500 0.7500 0.5000; neighbours 4 Ba at 2.65 Å
Volume 97.6 Å³ per formula unit, formation energy -2.051 eV/atom

---

### BaZnMnF7
Space group P2_1/c (No. 14), 40 atoms in the conventional cell
Cell: a = 5.664 Å, b = 9.792 Å, c = 9.410 Å, β = 93.90 °
Ba ×4 at 0.7302 0.3143 0.4984; neighbours 12 F at 2.59–3.26 Å
Mn ×4 at 0.8078 0.6121 0.1907; neighbours 6 F at 1.81–2.09 Å
Zn ×4 at 0.3074 0.4020 0.1880; neighbours 6 F at 1.91–2.10 Å
F ×4 at 0.8699 0.4385 0.8807; neighbours 1 Zn at 1.94 Å, 1 Mn at 2.05 Å, 1 Ba at 2.85 Å
F ×4 at 0.6409 0.0443 0.6322; neighbours 1 Mn at 1.86 Å, 1 Zn at 2.06 Å, 1 Ba at 2.99 Å
F ×4 at 0.5185 0.7208 0.2582; neighbours 1 Zn at 2.08 Å, 1 Mn at 2.09 Å, 2 Ba at 2.79–2.86 Å
F ×4 at 0.1100 0.4600 0.6359; neighbours 1 Mn at 1.81 Å, 2 Ba at 2.73–2.82 Å
F ×4 at 0.7372 0.8105 0.5117; neighbours 1 Mn at 1.87 Å, 1 Zn at 2.08 Å, 2 Ba at 2.91–3.26 Å
F ×4 at 0.9701 0.7758 0.2532; neighbours 1 Mn at 1.92 Å, 1 Zn at 2.10 Å, 2 Ba at 2.93–3.03 Å
F ×4 at 0.6145 0.9609 0.1215; neighbours 1 Zn at 1.91 Å, 2 Ba at 2.59–2.62 Å
Volume 130.2 Å³ per formula unit, formation energy -3.187 eV/atom

---

### BaMoF7
Space group P2_1/c (No. 14), 36 atoms in the conventional cell
Cell: a = 5.422 Å, b = 9.747 Å, c = 10.106 Å, β = 93.07 °
Ba ×4 at 0.6909 0.3244 0.5067; neighbours 12 F at 2.43–3.35 Å
Mo ×4 at 0.8389 0.6028 0.1858; neighbours 6 F at 1.81–1.92 Å
F ×4 at 0.8813 0.4700 0.8757; neighbours 1 Mo at 1.81 Å, 1 Ba at 3.35 Å
F ×4 at 0.6704 0.0541 0.6219; neighbours 1 Mo at 1.88 Å, 1 Ba at 2.88 Å
F ×4 at 0.5626 0.6942 0.2383; neighbours 1 Mo at 1.85 Å, 2 Ba at 2.99–3.04 Å
F ×4 at 0.1130 0.4641 0.6381; neighbours 1 Mo at 1.90 Å, 2 Ba at 2.77–2.92 Å
F ×4 at 0.7791 0.8033 0.5209; neighbours 1 Mo at 1.91 Å, 2 Ba at 2.84–3.16 Å
F ×4 at 0.0487 0.7523 0.2424; neighbours 1 Mo at 1.92 Å, 2 Ba at 2.93–3.03 Å
F ×4 at 0.6139 0.9624 0.1219; neighbours 2 Ba at 2.43–2.45 Å
Volume 133.3 Å³ per formula unit, formation energy -3.013 eV/atom

---

### Ba2NF
Space group R-3m (No. 166), 12 atoms in the conventional cell
Cell: a = 3.979 Å, c = 19.715 Å
Ba ×6 at 0.6667 0.3333 0.0910; neighbours 3 N at 2.74 Å, 3 F at 2.92 Å
N ×3 at 0.3333 0.6667 0.1667; neighbours 6 Ba at 2.74 Å
F ×3 at 0.0000 0.0000 0.0000; neighbours 6 Ba at 2.92 Å
Volume 90.1 Å³ per formula unit, formation energy -1.920 eV/atom

---

### Ba2NF
Space group Amm2 (No. 38), 8 atoms in the conventional cell
Cell: a = 5.162 Å, b = 5.501 Å, c = 6.580 Å
Ba ×2 at 0.0000 0.0000 0.9398; neighbours 3 F at 2.71–2.81 Å, 2 N at 2.72 Å
Ba ×2 at 0.5000 0.0000 0.4644; neighbours 3 N at 2.60–2.83 Å, 2 F at 2.61 Å
N ×2 at 0.5000 0.0000 0.0688; neighbours 5 Ba at 2.60–2.83 Å
F ×2 at 0.0000 0.0000 0.5271; neighbours 5 Ba at 2.61–2.81 Å
Volume 93.4 Å³ per formula unit, formation energy -1.794 eV/atom

---

### Ba3Nb2O4F12
Space group Cmc2_1 (No. 36), 84 atoms in the conventional cell
Cell: a = 22.147 Å, b = 7.669 Å, c = 7.696 Å
Ba ×4 at 0.0000 0.8818 0.5081; neighbours 8 F at 2.58–3.45 Å, 2 O at 3.05–3.36 Å
Ba ×8 at 0.3067 0.1805 0.7136; neighbours 9 F at 2.64–2.87 Å, 2 O at 2.72–2.86 Å
Nb ×8 at 0.1407 0.2167 0.7105; neighbours 1 O at 1.74 Å, 6 F at 1.97–2.07 Å
O ×8 at 0.1877 0.0346 0.7197; neighbours 1 Nb at 1.74 Å, 2 Ba at 2.72–2.86 Å
O ×4 at 0.5000 0.1728 0.8446; neighbours 1 O at 1.20 Å, 1 Ba at 3.05 Å
O ×4 at 0.0000 0.5516 0.9432; neighbours 1 O at 1.20 Å, 1 Ba at 3.36 Å
F ×8 at 0.2029 0.3454 0.8637; neighbours 1 Nb at 2.07 Å, 3 Ba at 2.71–2.87 Å
F ×8 at 0.1106 0.2136 0.9624; neighbours 1 Nb at 2.05 Å, 2 Ba at 2.58–2.78 Å
F ×8 at 0.0608 0.0801 0.7208; neighbours 1 Nb at 2.06 Å, 2 Ba at 2.61 Å
F ×8 at 0.1123 0.1921 0.4692; neighbours 1 Nb at 1.97 Å, 2 Ba at 2.84–3.45 Å
F ×8 at 0.2036 0.3414 0.5585; neighbours 1 Nb at 2.06 Å, 3 Ba at 2.67–2.87 Å
F ×8 at 0.1020 0.4582 0.7094; neighbours 1 Nb at 2.04 Å, 1 Ba at 2.64 Å
Volume 326.8 Å³ per formula unit, formation energy -3.325 eV/atom